# Relaxed crystal structure (computed, ±0.03 eV per atom)

ReC5AsNSO5F7
Space group P2_12_12_1 (No. 19), 84 atoms in the conventional cell
Cell: a = 6.618 Å, b = 11.108 Å, c = 17.337 Å
Re ×4 at 0.2657 0.9645 0.1292; neighbours 5 C at 1.97–2.03 Å, 1 N at 2.09 Å
As ×4 at 0.2832 0.5023 0.6330; neighbours 6 F at 1.72 Å
C ×4 at 0.3507 0.8982 0.6926; neighbours 1 O at 1.13 Å, 1 Re at 2.03 Å
C ×4 at 0.0326 0.4488 0.8724; neighbours 1 O at 1.13 Å, 1 Re at 2.01 Å
C ×4 at 0.3353 0.8738 0.2232; neighbours 1 O at 1.14 Å, 1 Re at 1.97 Å
C ×4 at 0.0068 0.3812 0.3725; neighbours 1 O at 1.13 Å, 1 Re at 2.03 Å
C ×4 at 0.3886 0.8311 0.0648; neighbours 1 O at 1.13 Å, 1 Re at 2.03 Å
S ×4 at 0.7052 0.3675 0.0375; neighbours 1 N at 1.44 Å, 1 F at 1.63 Å
N ×4 at 0.8125 0.5524 0.4728; neighbours 1 S at 1.44 Å, 1 Re at 2.09 Å
O ×4 at 0.4611 0.7581 0.0287; neighbours 1 C at 1.13 Å
O ×4 at 0.4114 0.8201 0.7271; neighbours 1 C at 1.13 Å
O ×4 at 0.6815 0.1014 0.1253; neighbours 1 C at 1.13 Å
O ×4 at 0.1268 0.1822 0.7762; neighbours 1 C at 1.14 Å
O ×4 at 0.8405 0.8355 0.1270; neighbours 1 C at 1.13 Å
F ×4 at 0.6653 0.8517 0.8539; neighbours 1 As at 1.72 Å
F ×4 at 0.9694 0.9679 0.8762; neighbours 1 As at 1.72 Å
F ×4 at 0.5991 0.7219 0.5324; neighbours 1 S at 1.63 Å
F ×4 at 0.5373 0.5350 0.6444; neighbours 1 As at 1.73 Å
F ×4 at 0.2703 0.3477 0.1182; neighbours 1 As at 1.72 Å
F ×4 at 0.3199 0.4849 0.5350; neighbours 1 As at 1.73 Å
F ×4 at 0.7518 0.9796 0.2689; neighbours 1 As at 1.73 Å
Volume 318.6 Å³ per formula unit, formation energy -27.29 eV per formula unit

* * *

# Relaxed crystal structures (±0.7 kcal/mol per atom)

### Pb5Nd2F16
Space group R3m (No. 160), 69 atoms in the conventional cell
Cell: a = 4.095 Å, c = 71.946 Å
Nd ×3 at 0.0000 0.0000 0.6987; neighbours 11 F at 2.32–2.68 Å
Nd ×3 at 0.6667 0.3333 0.7484; neighbours 11 F at 2.32–2.68 Å
Pb ×3 at 0.0000 0.0000 0.7969; neighbours 8 F at 2.36–2.68 Å
Pb ×3 at 0.6667 0.3333 0.5123; neighbours 8 F at 2.45–2.69 Å
Pb ×3 at 0.0000 0.0000 0.5595; neighbours 7 F at 2.44–2.55 Å
Pb ×3 at 0.6667 0.3333 0.6506; neighbours 7 F at 2.32–2.60 Å
Pb ×3 at 0.3333 0.6667 0.6054; neighbours 8 F at 2.53–2.63 Å
F ×3 at 0.0000 0.0000 0.5257; neighbours 4 Pb at 2.44–2.55 Å
F ×3 at 0.3333 0.6667 0.5008; neighbours 4 Pb at 2.51–2.68 Å
F ×3 at 0.3333 0.6667 0.5695; neighbours 4 Pb at 2.47–2.58 Å
F ×3 at 0.6667 0.3333 0.5464; neighbours 4 Pb at 2.45–2.55 Å
F ×3 at 0.6667 0.3333 0.5931; neighbours 3 Pb at 2.53 Å
F ×3 at 0.0000 0.0000 0.6180; neighbours 3 Pb at 2.53 Å
F ×3 at 0.0000 0.0000 0.6657; neighbours 1 Nd at 2.37 Å, 3 Pb at 2.60 Å
F ×3 at 0.3333 0.6667 0.6420; neighbours 4 Pb at 2.45–2.63 Å
F ×3 at 0.6667 0.3333 0.7162; neighbours 4 Nd at 2.32–2.68 Å
F ×3 at 0.3333 0.6667 0.6988; neighbours 3 Nd at 2.36 Å
F ×3 at 0.6667 0.3333 0.6828; neighbours 1 Pb at 2.32 Å, 3 Nd at 2.63 Å
F ×3 at 0.0000 0.0000 0.7641; neighbours 1 Pb at 2.36 Å, 3 Nd at 2.62 Å
F ×3 at 0.0000 0.0000 0.7309; neighbours 4 Nd at 2.32–2.68 Å
F ×3 at 0.3333 0.6667 0.7484; neighbours 3 Nd at 2.36 Å
F ×3 at 0.6667 0.3333 0.4750; neighbours 4 Pb at 2.50–2.69 Å
F ×3 at 0.6667 0.3333 0.7822; neighbours 1 Nd at 2.43 Å, 3 Pb at 2.59 Å
Volume 348.1 Å³ per formula unit, formation energy -1599 kcal/mol

### Bi12BO20
Space group C2 (No. 5), 66 atoms in the conventional cell
Cell: a = 14.101 Å, b = 10.014 Å, c = 9.960 Å, β = 134.80 °
Bi ×4 at 0.0098 0.3038 0.3384; neighbours 5 O at 2.07–2.78 Å
Bi ×4 at 0.6661 0.4833 0.9745; neighbours 5 O at 2.07–2.70 Å
Bi ×4 at 0.6831 0.5136 0.3590; neighbours 5 O at 2.06–2.89 Å
Bi ×4 at 0.1828 0.6764 0.2004; neighbours 5 O at 2.07–2.71 Å
Bi ×4 at 0.9801 0.6728 0.3046; neighbours 5 O at 2.08–2.79 Å
Bi ×4 at 0.6828 0.8260 0.1673; neighbours 5 O at 2.07–2.67 Å
B ×2 at 0.0000 0.0135 0.5000; neighbours 4 O at 1.48 Å
O ×4 at 0.2015 0.8002 0.9011; neighbours 3 Bi at 2.16–2.23 Å
O ×4 at 0.7500 0.3698 0.2361; neighbours 3 Bi at 2.07–2.47 Å
O ×4 at 0.1279 0.4897 0.3751; neighbours 3 Bi at 2.06–2.48 Å
O ×4 at 0.8581 0.5178 0.0964; neighbours 3 Bi at 2.07–2.78 Å
O ×4 at 0.5821 0.5976 0.6734; neighbours 1 B at 1.49 Å, 3 Bi at 2.40–2.71 Å
O ×4 at 0.7560 0.6345 0.2699; neighbours 3 Bi at 2.07–2.70 Å
O ×4 at 0.1975 0.2013 0.4969; neighbours 3 Bi at 2.16–2.25 Å
O ×4 at 0.5175 0.7423 0.8850; neighbours 3 Bi at 2.07–2.62 Å
O ×4 at 0.9861 0.7537 0.8509; neighbours 3 Bi at 2.08–2.61 Å
O ×4 at 0.5805 0.4120 0.5078; neighbours 1 B at 1.48 Å, 3 Bi at 2.67–2.89 Å
Volume 499.0 Å³ per formula unit, formation energy -960 kcal/mol